LiTa3O8 polymorphs (calculated, ±1.9 kcal/mol)

a) P1, 143.6 Å³ per formula unit, energy above the lowest 7.6 kcal/mol; a = 7.712 Å, b = 8.908 Å, c = 16.723 Å, α = 90.4 °, β = 90.0 °, γ = 90.2 °
   Li: 3 to 5 O at 1.86–2.42 Å
   Ta: 6 to 7 O at 1.81–2.16 Å
   O: 2 to 3 Ta at 1.81–2.16 Å, 0 to 2 Li at 1.86–2.42 Å

b) C2/c, 135.6 Å³ per formula unit, energy above the lowest 0.0 kcal/mol; a = 9.384 Å, b = 11.495 Å, c = 5.028 Å, β = 91.0 °
   Li: 6 O at 2.07–2.34 Å
   Ta: 6 O at 1.86–2.24 Å
   O: 2 to 3 Ta at 1.86–2.24 Å, 0 to 1 Li at 2.07–2.34 Å

c) Pma2, 146.5 Å³ per formula unit, energy above the lowest 10.5 kcal/mol; a = 16.845 Å, b = 8.928 Å, c = 3.896 Å
   Li: 4 O at 1.97–2.11 Å
   Ta: 6 to 7 O at 1.83–2.15 Å
   O: 2 to 3 Ta at 1.83–2.15 Å, 0 to 2 Li at 1.97–2.11 Å

Crystal structures (±0.05 eV/atom)

### Li3Ta12O31
Space group P1 (No. 1), 46 atoms in the conventional cell
Cell: a = 3.886 Å, b = 8.936 Å, c = 16.802 Å, α = 89.93 °, β = 89.93 °, γ = 89.88 °
Li ×1; neighbours 4 O at 1.97–2.13 Å
Li ×1; neighbours 4 O at 1.97–2.03 Å
Li ×1; neighbours 4 O at 1.96–2.11 Å
Ta ×1; neighbours 6 O at 1.90–2.07 Å
Ta ×1; neighbours 6 O at 1.89–2.10 Å
Ta ×1; neighbours 6 O at 1.90–2.07 Å
Ta ×1; neighbours 4 O at 1.86–2.02 Å
Ta ×1; neighbours 6 O at 1.92–2.01 Å
Ta ×1; neighbours 6 O at 1.87–2.04 Å
Ta ×1; neighbours 6 O at 1.88–2.15 Å
Ta ×1; neighbours 6 O at 1.87–2.14 Å
Ta ×1; neighbours 6 O at 1.84–2.14 Å
Ta ×1; neighbours 6 O at 1.86–2.17 Å
Ta ×1; neighbours 7 O at 1.83–2.12 Å
Ta ×1; neighbours 7 O at 1.83–2.12 Å
O ×1; neighbours 3 Ta at 2.05 Å
O ×1; neighbours 3 Ta at 2.02–2.10 Å
O ×1; neighbours 2 Ta at 1.90 Å
O ×1; neighbours 2 Ta at 1.90 Å
O ×1; neighbours 2 Ta at 1.90 Å
O ×1; neighbours 2 Ta at 1.86–1.97 Å
O ×1; neighbours 3 Ta at 1.99–2.09 Å
O ×1; neighbours 3 Ta at 2.03–2.06 Å
O ×1; neighbours 3 Ta at 2.01–2.12 Å
O ×1; neighbours 3 Ta at 1.99–2.10 Å
O ×1; neighbours 2 Ta at 1.88–2.02 Å
O ×1; neighbours 2 Ta at 1.87–2.03 Å
O ×1; neighbours 2 Ta at 1.84–2.04 Å
O ×1; neighbours 2 Ta at 1.86–2.03 Å
O ×1; neighbours 3 Ta at 1.93–2.15 Å
O ×1; neighbours 3 Ta at 1.95–2.14 Å
O ×1; neighbours 3 Ta at 1.93–2.14 Å
O ×1; neighbours 3 Ta at 1.93–2.17 Å
O ×1; neighbours 2 Ta at 1.94–1.96 Å
O ×1; neighbours 2 Ta at 1.93–1.95 Å
O ×1; neighbours 2 Ta at 1.92–2.05 Å, 2 Li at 1.99–2.02 Å
O ×1; neighbours 2 Ta at 1.95–2.00 Å, 2 Li at 1.97–2.03 Å
O ×1; neighbours 2 Ta at 1.92–2.04 Å, 2 Li at 1.98–2.02 Å
O ×1; neighbours 2 Ta at 1.89–1.91 Å
O ×1; neighbours 2 Ta at 1.83–2.06 Å
O ×1; neighbours 2 Ta at 1.83–2.06 Å
O ×1; neighbours 2 Ta at 1.92–1.98 Å, 2 Li at 2.11–2.13 Å
O ×1; neighbours 2 Ta at 1.87–2.03 Å, 1 Li at 2.00 Å
O ×1; neighbours 2 Ta at 1.90–2.01 Å, 1 Li at 1.97 Å
O ×1; neighbours 2 Ta at 1.89–2.01 Å, 1 Li at 2.01 Å
O ×1; neighbours 2 Ta at 1.90–2.01 Å, 1 Li at 1.96 Å
Volume 583.4 Å³ per formula unit, formation energy −2.958 eV/atom

### Nb2MnOs
Space group Imm2 (No. 44), 8 atoms in the conventional cell
Cell: a = 3.162 Å, b = 4.403 Å, c = 8.913 Å
Mn ×2; neighbours 8 Nb at 2.71–3.14 Å, 4 Os at 2.75–3.12 Å, 2 Mn at 3.16 Å
Nb ×2; neighbours 4 Os at 2.70–3.16 Å, 4 Mn at 2.71 Å, 6 Nb at 2.76–3.16 Å
Nb ×2; neighbours 4 Os at 2.71 Å, 4 Mn at 2.72–3.14 Å, 6 Nb at 2.76–3.16 Å
Os ×2; neighbours 8 Nb at 2.70–3.16 Å, 4 Mn at 2.75–3.12 Å, 2 Os at 3.16 Å
Volume 62.0 Å³ per formula unit, formation energy −0.079 eV/atom

Mg2JTa2O8 (C2/c), J = Ti, V, Mn, Fe, Co and Ni (±0.03 eV per atom)

{"compound": "Mg2TiTa2O8", "a (Å)": "19.041", "b (Å)": "5.948", "c (Å)": "5.150", "β (°)": "90.5", "J–O distance (Å)": "2.13", "formation energy from the elements (eV per formula unit)": "-39.29"}
{"compound": "Mg2VTa2O8", "a (Å)": "18.916", "b (Å)": "5.928", "c (Å)": "5.146", "β (°)": "90.2", "J–O distance (Å)": "2.11", "formation energy from the elements (eV per formula unit)": "-38.83"}
{"compound": "Mg2MnTa2O8", "a (Å)": "19.165", "b (Å)": "5.943", "c (Å)": "5.161", "β (°)": "90.4", "J–O distance (Å)": "2.14", "formation energy from the elements (eV per formula unit)": "-38.89"}
{"compound": "Mg2FeTa2O8", "a (Å)": "18.952", "b (Å)": "5.941", "c (Å)": "5.127", "β (°)": "90.4", "J–O distance (Å)": "2.06", "formation energy from the elements (eV per formula unit)": "-37.37"}
{"compound": "Mg2CoTa2O8", "a (Å)": "18.813", "b (Å)": "5.909", "c (Å)": "5.136", "β (°)": "90.1", "J–O distance (Å)": "2.07", "formation energy from the elements (eV per formula unit)": "-37.01"}
{"compound": "Mg2NiTa2O8", "a (Å)": "18.682", "b (Å)": "5.885", "c (Å)": "5.124", "β (°)": "90.0", "J–O distance (Å)": "2.04", "formation energy from the elements (eV per formula unit)": "-36.92"}

Crystal structure (±3 kJ/mol per atom)

Mn2TaO3
Space group P-62m (No. 189), 6 atoms in the conventional cell
Cell: a = 5.222 Å, c = 2.965 Å
Ta ×1 at 0.0000 0.0000 0.5000; neighbours 3 O at 1.97 Å
Mn ×2 at 0.6667 0.3333 0.0000; neighbours 6 O at 2.21 Å
O ×3 at 0.0000 0.3775 0.5000; neighbours 1 Ta at 1.97 Å, 4 Mn at 2.21 Å
Volume 70.0 Å³ per formula unit, formation energy -1056 kJ/mol
Same arrangement of atoms: Hf2TaN3, Zr2TaN3

Crystal structure (±0.03 eV per atom)

### Zn2TaMoO6
Space group P2_1/m (No. 11), 20 atoms in the conventional cell
Cell: a = 5.291 Å, b = 7.687 Å, c = 5.292 Å, β = 91.47 °
Ta ×2 at 0.0000 0.0000 0.5000; neighbours 6 O at 1.94–2.07 Å
Zn ×2 at 0.9804 0.7500 0.0227; neighbours 4 O at 1.99–2.19 Å
Zn ×2 at 0.5036 0.7500 0.5345; neighbours 4 O at 2.02–2.08 Å
Mo ×2 at 0.5000 0.0000 0.0000; neighbours 6 O at 2.09 Å
O ×4 at 0.8440 0.4322 0.1784; neighbours 1 Ta at 1.94 Å, 1 Zn at 2.00 Å, 1 Mo at 2.09 Å
O ×4 at 0.3156 0.5654 0.3352; neighbours 1 Ta at 1.97 Å, 1 Zn at 2.02 Å, 1 Mo at 2.11 Å
O ×2 at 0.1237 0.2500 0.5790; neighbours 2 Ta at 2.07 Å, 2 Zn at 2.08–2.19 Å
O ×2 at 0.6211 0.7500 0.9015; neighbours 2 Zn at 1.99–2.02 Å, 2 Mo at 2.10 Å
Volume 107.6 Å³ per formula unit, formation energy -21.38 eV per formula unit

MgTaN2 polymorphs (±0.6 kcal/mol)

A) I4_1/amd, 40.5 Å³ per formula unit, relative energy 0.0 kcal/mol; a = 4.284 Å, c = 8.825 Å; origin choice 2
   Mg (0.500, 0.750, 0.875): 6 N at 2.14–2.19 Å
   Ta (0.500, 0.750, 0.375): 6 N at 2.14–2.22 Å
   N (0.500, 0.750, 0.124): 3 Mg at 2.14–2.19 Å, 3 Ta at 2.14–2.22 Å
B) P4/mmm, 40.4 Å³ per formula unit, relative energy 2.7 kcal/mol; a = 3.081 Å, c = 4.256 Å
   Mg (0.500, 0.500, 0.000): 6 N at 2.13–2.18 Å
   Ta (0.000, 0.000, 0.500): 6 N at 2.13–2.18 Å
   N (0.500, 0.500, 0.500): 2 Mg at 2.13 Å, 4 Ta at 2.18 Å
   N (0.000, 0.000, 0.000): 2 Ta at 2.13 Å, 4 Mg at 2.18 Å

MgTa2N3 polymorphs (±7 meV/atom)

1) Immm, 61.2 Å³ per formula unit, relative energy 153 meV/atom
   Mg: 6 N at 2.14 Å
   Ta: 6 N at 2.15–2.22 Å
   N: 2 Mg at 2.15 Å, 4 Ta at 2.19 Å
   N: 2 Mg at 2.14 Å, 4 Ta at 2.15–2.22 Å
2) P6_3/mcm, 60.9 Å³ per formula unit, relative energy 0 meV/atom
   Mg: 6 N at 2.14 Å
   Ta: 6 N at 2.20 Å
   Ta: 6 N at 2.12 Å
   N: 4 Ta at 2.12–2.20 Å, 2 Mg at 2.14 Å

TaNS2 polymorphs

1) Cmc2_1, 87.9 Å³ per formula unit, relative energy 8 meV/atom; a = 3.309 Å, b = 5.726 Å, c = 18.555 Å
   Ta (0.000, 0.499, 0.746): 6 S at 2.46 Å
   S (0.000, 0.166, 0.662): 3 Ta at 2.46 Å
   S (0.000, 0.166, 0.830): 3 Ta at 2.47 Å
   N (0.000, 0.839, 0.510): no near neighbours
2) P6_3mc, 81.9 Å³ per formula unit, relative energy 0 meV/atom; a = 3.308 Å, c = 17.290 Å
   Ta (0.333, 0.667, 0.413): 6 S at 2.47 Å
   S (0.000, 0.000, 0.503): 3 Ta at 2.47 Å
   S (0.000, 0.000, 0.323): 3 Ta at 2.47 Å
   N (0.333, 0.667, 0.163): no near neighbours